# Median bond lengths in relaxed crystals (calculated)

- Dy–Se: neighbours 6, average length, median 2.84 Å, average length, middle 80% 2.80–2.89 Å, crystals 29, example CuPbDySe3
- Dy–Se: neighbours 7, average length, median 2.95 Å, average length, middle 80% 2.89–2.98 Å, crystals 9, example NiDy3GaSe7
- Dy–Se: neighbours 8, average length, median 2.97 Å, average length, middle 80% 2.91–3.03 Å, crystals 6, example Dy3Se4


| bond | neighbours | average length, median (Å) | average length, middle 80% (Å) | crystals | example |
| --- | --- | --- | --- | --- | --- |
| Er–Se | 6 | 2.83 | 2.80–2.86 | 37 | Ba2ErInSe5 |
| Er–Se | 7 | 2.91 | 2.90–2.94 | 5 | SmEr3Se6 |
| Er–Se | 8 | 2.97 | 2.90–2.98 | 4 | LaEr2Se4 |


| bond | neighbours | average length, median (Å) | average length, middle 80% (Å) | crystals | example |
| --- | --- | --- | --- | --- | --- |
| Er(III)–Se | 6 | 2.83 | 2.81–2.86 | 17 | CdEr2Se4 |


| bond | neighbours | average length, median (Å) | average length, middle 80% (Å) | crystals | example |
| --- | --- | --- | --- | --- | --- |
| Er–O | 4 | 2.13 | 2.13–2.29 | 7 | Rb3ErO3 |
| Er–O | 5 | 2.23 | 2.17–2.32 | 8 | Er6MoO12 |
| Er–O | 6 | 2.24 | 2.19–2.28 | 131 | ErRe3O12 |
| Er–O | 7 | 2.32 | 2.29–2.36 | 64 | Er4Zr3O12 |
| Er–O | 8 | 2.36 | 2.32–2.40 | 139 | Er2Mn3Sb3O14 |
| Er–O | 9 | 2.42 | 2.32–2.44 | 9 | ErH3O3 |
| Er–O | 12 | 2.63 | 2.52–2.94 | 7 | LiErO3 |


| bond | neighbours | average length, median (Å) | average length, middle 80% (Å) | crystals | example |
| --- | --- | --- | --- | --- | --- |
| Fe(III)–Br | 4 | 2.34 | 2.34–2.35 | 7 | LiFeBr4 |


Fe(III)–S: neighbours 4; average length, median 2.27 Å; average length, middle 80% 2.24–2.29 Å; crystals 28; example Li3FeS3. Fe(III)–S: neighbours 6; average length, median 2.35 Å; average length, middle 80% 2.30–2.48 Å; crystals 7; example MgFe2S4.